LU8S17 (C2/m), L = Ti, V, Cr, Mn, Fe, Co and Ni (computed, from a machine-learned potential, ±0.9 kcal/mol per atom)

compound	a (Å)	b (Å)	c (Å)	β (°)	volume per formula unit (Å³)	L–S distance (Å)	formation energy from the elements (kcal/mol)
TiU8S17	13.211	8.426	10.400	101.1	568.0	2.35	-1106
VU8S17	13.231	8.383	10.391	101.2	565.2	2.35	-1081
CrU8S17	13.205	8.382	10.399	101.4	564.2	2.33	-1073
MnU8S17	13.290	8.367	10.474	101.6	570.6	2.40	-1073
FeU8S17	13.253	8.360	10.417	101.4	565.6	2.36	-1046
CoU8S17	13.216	8.331	10.307	101.5	556.0	2.25	-1041
NiU8S17	13.227	8.332	10.377	101.5	560.3	2.31	-1043


U11S20 polymorphs (±5 kcal/mol)

A) P1, 697.2 Å³ per formula unit, relative energy 102.3 kcal/mol; a = 7.855 Å, b = 8.093 Å, c = 22.258 Å, α = 94.1 °, β = 92.0 °, γ = 98.5 °
   U: 7 to 9 S at 2.63–3.76 Å
   S: 3 to 6 U at 2.63–3.76 Å, 0 to 1 S at 2.09 Å

B) P4, 670.8 Å³ per formula unit, relative energy 0.0 kcal/mol; a = 10.237 Å, c = 6.401 Å
   U: 8 S at 2.73–3.09 Å
   S: 4 to 5 U at 2.73–3.09 Å


Lowest-energy products of mixtures of solids, 0 K

US3 + Fe -> FeUS3
Formation energies (kJ/mol): US3 -549; Fe 0; FeUS3 -633.
ΔE = 1×(-633) − 1×(-549) − 1×(0) = -84 ± 40 kJ/mol

2 MoF6 + 3 Pu -> Mo + MoF3 + 3 PuF3
Formation energies (kJ/mol): MoF6 -1625; Pu 0; Mo 0; MoF3 -924; PuF3 -1587.
ΔE = 1×(0) + 1×(-924) + 3×(-1587) − 2×(-1625) − 3×(0) = -2435 ± 30 kJ/mol

2 TlBr3 + 2 Bi -> BiBr + BiBr3 + 2 TlBr
Formation energies (kJ/mol): TlBr3 -202; Bi 0; BiBr -91; BiBr3 -261; TlBr -165.
ΔE = 1×(-91) + 1×(-261) + 2×(-165) − 2×(-202) − 2×(0) = -278 ± 19 kJ/mol